# Isostructural CsInT3, T = F, Cl, Br and I, Fm-3m (No. 225) (calculated, from a machine-learned potential, ±0.03 eV per atom)

compound: CsInF3, CsInCl3, CsInBr3, CsInI3
a (Å): 9.334, 10.900, 11.379, 12.096
T–In distance (Å): 2.07, 2.50, 2.66, 2.90
formation energy from the elements (eV per formula unit): -13.49, -8.59, -7.01, -5.29

# Cs2AInX6, space group Fm-3m: distance from A to its nearest neighbours in Å

| A \ X | F | Cl | Br | I |
| --- | --- | --- | --- | --- |
| Cu | 2.31 | 2.55 |  |  |
| Ag | 2.43 | 2.70 | 2.80 | 2.96 |
| Au |  | 2.69 | 2.77 | 2.91 |

# Crystal structures of CsInF3 (±0.8 kcal/mol)

1) Pm-3m, 94.6 Å³ per formula unit, energy above the lowest 20.6 kcal/mol; a = 4.556 Å
   Cs (0.500, 0.500, 0.500): 12 F at 3.22 Å
   In (0.000, 0.000, 0.000): 6 F at 2.28 Å
   F (0.500, 0.000, 0.000): 2 In at 2.28 Å, 4 Cs at 3.22 Å
2) Fm-3m, 101.6 Å³ per formula unit, energy above the lowest 0.0 kcal/mol; a = 9.334 Å
   Cs (0.750, 0.750, 0.750): 12 F at 3.31 Å
   In (0.500, 0.500, 0.000): 6 F at 2.60 Å
   In (0.000, 0.000, 0.500): 6 F at 2.07 Å
   F (0.000, 0.000, 0.721): 2 In at 2.07–2.60 Å, 4 Cs at 3.31 Å

# Isostructural Cs2XInCl6, X = Cu, Ag and Au, Fm-3m (No. 225) (±3 kJ/mol per atom)

compound    a (Å)   volume per formula unit (Å³)  formation energy from the elements (kJ/mol)
Cs2CuInCl6  10.135  260.3                         -1623
Cs2AgInCl6  10.394  280.7                         -1632
Cs2AuInCl6  10.386  280.1                         -1456

# Isostructural Cs2KLF6, L = As, Sb and Bi, Fm-3m (No. 225) (±0.03 eV per atom)

compound,a (Å),L–F distance (Å),formation energy (eV per formula unit)
Cs2KAsF6,9.160,2.04,-26.74
Cs2KSbF6,9.413,2.18,-27.62
Cs2KBiF6,9.504,2.24,-27.60

# Crystal structures of CsKMg14 (±2 kcal/mol)

1) P-6m2, 439.2 Å³ per formula unit, relative energy 18.1 kcal/mol; a = 6.883 Å, c = 10.704 Å
   Cs: 18 Mg at 3.44–4.77 Å, 2 K at 5.35 Å
   K: 12 Mg at 3.40–3.44 Å, 2 Cs at 5.35 Å
   Mg: 8 to 12 Mg at 3.12–3.47 Å, 0 to 2 K at 3.40–3.44 Å, 0 to 3 Cs at 3.44–4.77 Å
2) Amm2, 427.8 Å³ per formula unit, relative energy 0.0 kcal/mol; a = 11.163 Å, b = 6.563 Å, c = 11.678 Å
   Cs: 2 K at 3.28 Å, 12 Mg at 3.35–4.19 Å
   K: 2 Cs at 3.28 Å, 12 Mg at 3.34–4.15 Å
   Mg: 6 to 12 Mg at 3.06–3.52 Å, 0 to 2 K at 3.34–4.15 Å, 0 to 2 Cs at 3.35–4.19 Å